Crystal structures (computed, from a machine-learned potential, ±0.05 eV per atom)

Li4V7O9F7
Space group P1 (No. 1), 27 atoms in the conventional cell
Cell: a = 5.881 Å, b = 5.887 Å, c = 10.261 Å, α = 74.28 °, β = 73.58 °, γ = 60.09 °
Li ×1 at 0.9962 0.0203 0.9923
Li ×1 at 0.3872 0.3508 0.8794
Li ×1 at 0.8764 0.8732 0.3787
Li ×1 at 0.4903 0.5184 0.4943
V ×1 at 0.7061 0.6677 0.9266
V ×1 at 0.4143 0.9482 0.6921
V ×1 at 0.4392 0.4271 0.1916
V ×1 at 0.9404 0.9492 0.6923
V ×1 at 0.4382 0.9463 0.1996
V ×1 at 0.1812 0.1919 0.4344
V ×1 at 0.9432 0.4226 0.1929
O ×1 at 0.5670 0.5768 0.2883
O ×1 at 0.7904 0.3529 0.0639
O ×1 at 0.2854 0.8568 0.5661
O ×1 at 0.5857 0.0125 0.8121
O ×1 at 0.0809 0.0328 0.8027
O ×1 at 0.5407 0.0746 0.3101
O ×1 at 0.0766 0.0753 0.3129
O ×1 at 0.0814 0.5326 0.3069
O ×1 at 0.3097 0.2959 0.0821
F ×1 at 0.3137 0.2963 0.5605
F ×1 at 0.0553 0.5747 0.8118
F ×1 at 0.7893 0.8405 0.5756
F ×1 at 0.8093 0.7985 0.0607
F ×1 at 0.3410 0.8037 0.0607
F ×1 at 0.8182 0.2962 0.5619
F ×1 at 0.5553 0.5769 0.8121
Volume 291.8 Å³ per formula unit, formation energy -73.74 eV per formula unit

---

DyHoHg2
Space group Fm-3m (No. 225), 16 atoms in the conventional cell
Cell: a = 7.296 Å
Dy ×4 at 0.0000 0.0000 0.5000
Ho ×4 at 0.0000 0.5000 0.5000
Hg ×8 at 0.7500 0.7500 0.2500
Volume 97.1 Å³ per formula unit, formation energy -2.63 eV per formula unit
Same arrangement of atoms: CaYPt2, YbAu2Pb, EuHg2Pb, Mg2PrLu

---

KAlSiO4
Space group P2_1 (No. 4), 84 atoms in the conventional cell
Cell: a = 8.510 Å, b = 9.004 Å, c = 15.601 Å, β = 90.28 °
K ×2 at 0.2519 0.0075 0.4424
K ×2 at 0.7518 0.9931 0.0470
K ×2 at 0.7518 0.0136 0.3902
K ×2 at 0.7497 0.0292 0.7949
K ×2 at 0.2517 0.9865 0.1045
K ×2 at 0.7519 0.4718 0.2908
Al ×2 at 0.9377 0.6549 0.0620
Al ×2 at 0.0630 0.6667 0.3847
Al ×2 at 0.5592 0.8371 0.5536
Al ×2 at 0.4366 0.3447 0.7775
Al ×2 at 0.0648 0.1771 0.2705
Al ×2 at 0.5657 0.3231 0.1010
Si ×2 at 0.4423 0.1785 0.2707
Si ×2 at 0.0572 0.8220 0.8997
Si ×2 at 0.4463 0.6681 0.3848
Si ×2 at 0.9487 0.8348 0.5534
Si ×2 at 0.4442 0.1547 0.9375
Si ×2 at 0.9443 0.8452 0.2230
O ×2 at 0.2606 0.2266 0.2579
O ×2 at 0.4613 0.0041 0.2499
O ×2 at 0.5264 0.2976 0.5451
O ×2 at 0.0248 0.4823 0.0810
O ×2 at 0.7609 0.8353 0.5378
O ×2 at 0.9673 0.2995 0.5368
O ×2 at 0.2387 0.8205 0.9299
O ×2 at 0.4744 0.4956 0.0835
O ×2 at 0.9679 0.6943 0.9541
O ×2 at 0.9963 0.7092 0.6237
O ×2 at 0.9639 0.7093 0.2899
O ×2 at 0.2617 0.6541 0.3626
O ×2 at 0.4750 0.1885 0.0380
O ×2 at 0.4961 0.2053 0.3700
O ×2 at 0.2387 0.3943 0.7837
O ×2 at 0.4853 0.7849 0.1235
O ×2 at 0.2598 0.1452 0.9190
O ×2 at 0.0108 0.7934 0.1297
O ×2 at 0.4597 0.2040 0.7027
O ×2 at 0.9869 0.4956 0.4164
O ×2 at 0.4519 0.7820 0.7907
O ×2 at 0.9550 0.4879 0.7466
O ×2 at 0.5148 0.5115 0.4206
O ×2 at 0.0429 0.7899 0.7981
Volume 99.6 Å³ per formula unit, formation energy -22.19 eV per formula unit

---

Zn2VWO6
Space group R3 (No. 146), 30 atoms in the conventional cell
Cell: a = 5.155 Å, c = 13.665 Å
V ×3 at 0.6667 0.3333 0.8289
Zn ×3 at 0.0000 0.0000 0.7838
Zn ×3 at 0.3333 0.6667 0.9320
W ×3 at 0.0000 0.0000 0.9996
O ×9 at 0.7143 0.0279 0.9089
O ×9 at 0.6278 0.6302 0.7409
Volume 104.8 Å³ per formula unit, formation energy -20.53 eV per formula unit
Same arrangement of atoms: Zn2CoWO6, Zn2CrWO6, Zn2FeWO6

---

ScPt
Space group Pm-3m (No. 221), 2 atoms in the conventional cell
Cell: a = 3.264 Å
Sc ×1 at 0.0000 0.0000 0.0000
Pt ×1 at 0.5000 0.5000 0.5000
Volume 34.8 Å³ per formula unit, formation energy -2.40 eV per formula unit
Same arrangement of atoms: RhZn, ScAg, ErRh, ZrRh

---

K3CuNb2Se12
Space group P2_1/c (No. 14), 72 atoms in the conventional cell
Cell: a = 9.460 Å, b = 13.326 Å, c = 17.094 Å, β = 117.51 °
K ×4 at 0.1431 0.4133 0.7257
K ×4 at 0.3287 0.1027 0.8399
K ×4 at 0.2293 0.9159 0.4904
Nb ×4 at 0.4095 0.2773 0.0771
Nb ×4 at 0.7863 0.2777 0.7743
Cu ×4 at 0.1070 0.1899 0.4227
Se ×4 at 0.5000 0.8196 0.7538
Se ×4 at 0.3933 0.4149 0.5598
Se ×4 at 0.1254 0.2296 0.5670
Se ×4 at 0.9481 0.2937 0.2013
Se ×4 at 0.9183 0.0642 0.3373
Se ×4 at 0.6617 0.2806 0.3707
Se ×4 at 0.9985 0.3867 0.5095
Se ×4 at 0.3657 0.3405 0.9351
Se ×4 at 0.3895 0.0656 0.6610
Se ×4 at 0.3578 0.8946 0.3280
Se ×4 at 0.6518 0.1581 0.1029
Se ×4 at 0.9968 0.3587 0.3621
Volume 477.8 Å³ per formula unit, formation energy -14.45 eV per formula unit

---

Pb6B11O27
Space group P3_2 (No. 145), 132 atoms in the conventional cell
Cell: a = 11.708 Å, c = 13.504 Å
B ×3 at 0.8643 0.1394 0.7698
B ×3 at 0.9426 0.0074 0.8680
B ×3 at 0.0299 0.0778 0.6942
B ×3 at 0.2113 0.1185 0.5780
B ×3 at 0.2190 0.4041 0.4277
B ×3 at 0.3798 0.6282 0.5014
B ×3 at 0.2855 0.6140 0.3304
B ×3 at 0.2272 0.7832 0.2864
B ×3 at 0.4843 0.9926 0.4616
B ×3 at 0.6679 0.2141 0.5017
B ×3 at 0.8757 0.3935 0.5839
Pb ×3 at 0.8079 0.0495 0.5541
Pb ×3 at 0.9375 0.1898 0.0252
Pb ×3 at 0.4448 0.0900 0.6450
Pb ×3 at 0.5083 0.3874 0.4925
Pb ×3 at 0.1567 0.4025 0.6441
Pb ×3 at 0.1531 0.7349 0.5119
O ×3 at 0.7365 0.1210 0.7354
O ×3 at 0.8461 0.2529 0.7784
O ×3 at 0.8642 0.0712 0.8561
O ×3 at 0.9523 0.1479 0.6915
O ×3 at 0.0011 0.0447 0.9684
O ×3 at 0.8627 0.8629 0.8608
O ×3 at 0.0473 0.0537 0.7956
O ×3 at 0.1576 0.1608 0.6488
O ×3 at 0.3422 0.1850 0.5586
O ×3 at 0.1963 0.2709 0.4148
O ×3 at 0.0911 0.2939 0.4649
O ×3 at 0.3127 0.4818 0.5020
O ×3 at 0.2109 0.4712 0.3438
O ×3 at 0.2962 0.6620 0.5625
O ×3 at 0.5128 0.6870 0.5423
O ×3 at 0.3929 0.6763 0.4007
O ×3 at 0.1999 0.6726 0.3412
O ×3 at 0.1589 0.8460 0.3123
O ×3 at 0.5183 0.9999 0.3582
O ×3 at 0.5612 0.1423 0.3458
O ×3 at 0.3616 0.9383 0.4931
O ×3 at 0.5925 0.0653 0.5236
O ×3 at 0.5905 0.2629 0.5395
O ×3 at 0.6850 0.2198 0.3911
O ×3 at 0.8044 0.2763 0.5339
O ×3 at 0.0089 0.4654 0.5873
O ×3 at 0.8219 0.4559 0.6365
Volume 534.4 Å³ per formula unit, formation energy -83.76 eV per formula unit

---

BaAu2In2
Space group Pnma (No. 62), 20 atoms in the conventional cell
Cell: a = 8.699 Å, b = 4.693 Å, c = 12.243 Å
Ba ×4 at 0.7202 0.7500 0.3335
In ×4 at 0.3603 0.2500 0.3585
In ×4 at 0.6010 0.7500 0.0502
Au ×4 at 0.0907 0.2500 0.9790
Au ×4 at 0.4734 0.7500 0.8368
Volume 125.0 Å³ per formula unit, formation energy -2.93 eV per formula unit

---

CrRuB2
Space group Pmc2_1 (No. 26), 8 atoms in the conventional cell
Cell: a = 2.912 Å, b = 4.288 Å, c = 5.834 Å
Cr ×2; neighbours 7 B at 2.21–2.39 Å, 6 Ru at 2.69–2.75 Å, 4 Cr at 2.91–3.13 Å
B ×2; neighbours 2 B at 1.76 Å, 3 Cr at 2.23–2.39 Å, 4 Ru at 2.24–2.26 Å
B ×2; neighbours 2 B at 1.76 Å, 4 Cr at 2.21–2.24 Å, 3 Ru at 2.28–2.32 Å
Ru ×2; neighbours 7 B at 2.24–2.32 Å, 6 Cr at 2.69–2.75 Å, 4 Ru at 2.91–3.15 Å
Volume 36.4 Å³ per formula unit, formation energy -1.08 eV per formula unit

K3Er
Space group P6_3/mmc (No. 194), 8 atoms in the conventional cell
Cell: a = 8.835 Å, c = 7.240 Å
K ×6; neighbours 8 K at 4.32–4.51 Å, 4 Er at 4.40–4.42 Å
Er ×2; neighbours 12 K at 4.40–4.42 Å
Volume 244.7 Å³ per formula unit, formation energy 2.17 eV per formula unit
Same arrangement of atoms: TcRe3, LiZn3, Mg3V, Li3Rh

Mg2FeW3S8
Space group R3m (No. 160), 42 atoms in the conventional cell
Cell: a = 6.797 Å, c = 18.842 Å
Mg ×3; neighbours 6 S at 2.47–2.61 Å
Mg ×3; neighbours 4 S at 2.38–2.45 Å
Fe ×3; neighbours 6 S at 2.46–2.56 Å
W ×9; neighbours 6 S at 2.36–2.61 Å, 2 W at 2.71 Å
S ×3; neighbours 3 W at 2.36 Å
S ×9; neighbours 2 Mg at 2.45–2.61 Å, 1 Fe at 2.46 Å, 2 W at 2.56 Å
S ×9; neighbours 2 W at 2.40 Å, 1 Mg at 2.47 Å, 1 Fe at 2.56 Å
S ×3; neighbours 1 Mg at 2.38 Å, 3 W at 2.61 Å
Volume 251.3 Å³ per formula unit, formation energy -12.57 eV per formula unit
Same arrangement of atoms: Mg2VMo3S8, Mg2MnMo3S8, Mg2MnW3S8, Mg2NiW3S8

BeGa2O4
Space group P2_1/m (No. 11), 14 atoms in the conventional cell
Cell: a = 7.709 Å, b = 3.002 Å, c = 7.712 Å, β = 119.22 °
Be ×2; neighbours 4 O at 1.64–1.70 Å
Ga ×2; neighbours 4 O at 1.80–1.86 Å
Ga ×2; neighbours 4 O at 1.81–1.87 Å
O ×2; neighbours 1 Be at 1.64 Å, 2 Ga at 1.82 Å
O ×2; neighbours 3 Ga at 1.86–1.87 Å
O ×2; neighbours 1 Be at 1.65 Å, 2 Ga at 1.81 Å
O ×2; neighbours 2 Be at 1.70 Å, 1 Ga at 1.80 Å
Volume 77.9 Å³ per formula unit, formation energy -17.29 eV per formula unit

ReCl6
Space group R-3 (No. 148), 21 atoms in the conventional cell
Cell: a = 5.899 Å, c = 16.287 Å
Re ×3; neighbours 6 Cl at 2.27 Å
Cl ×18; neighbours 1 Re at 2.27 Å
Volume 163.6 Å³ per formula unit, formation energy -3.95 eV per formula unit
Same arrangement of atoms: WBr6, WCl6, CrF6, TeF6

CaBiTaO5
Space group Pbca (No. 61), 64 atoms in the conventional cell
Cell: a = 5.462 Å, b = 15.989 Å, c = 10.343 Å
Ca ×8; neighbours 7 O at 2.27–2.56 Å
Ta ×8; neighbours 6 O at 1.86–2.29 Å
Bi ×8; neighbours 6 O at 2.13–2.82 Å
O ×8; neighbours 1 Ta at 1.94 Å, 2 Bi at 2.18–2.45 Å
O ×8; neighbours 2 Ta at 1.92–2.29 Å, 2 Ca at 2.32–2.56 Å
O ×8; neighbours 2 Bi at 2.13–2.17 Å, 2 Ca at 2.36–2.51 Å
O ×8; neighbours 2 Ta at 1.92–2.27 Å, 2 Ca at 2.34 Å
O ×8; neighbours 1 Ta at 1.86 Å, 1 Ca at 2.27 Å, 2 Bi at 2.63–2.82 Å
Volume 112.9 Å³ per formula unit, formation energy -21.14 eV per formula unit

CaSbO3
Space group Pm (No. 6), 20 atoms in the conventional cell
Cell: a = 5.781 Å, b = 7.583 Å, c = 5.976 Å, β = 91.56 °
Ca ×1; neighbours 8 O at 2.35–2.98 Å
Ca ×1; neighbours 8 O at 2.37–3.12 Å
Ca ×1; neighbours 8 O at 2.25–2.87 Å
Ca ×1; neighbours 6 O at 2.32–2.50 Å
Sb ×2; neighbours 4 O at 2.00–2.13 Å
Sb ×2; neighbours 6 O at 1.91–2.03 Å
O ×2; neighbours 2 Sb at 2.03–2.08 Å, 2 Ca at 2.37–2.64 Å
O ×2; neighbours 2 Sb at 2.00–2.03 Å, 3 Ca at 2.44–3.12 Å
O ×2; neighbours 1 Sb at 1.95 Å, 3 Ca at 2.35–2.57 Å
O ×2; neighbours 1 Sb at 1.91 Å, 3 Ca at 2.27–2.98 Å
O ×1; neighbours 2 Sb at 2.01 Å, 2 Ca at 2.42–2.50 Å
O ×1; neighbours 2 Sb at 2.10 Å, 2 Ca at 2.25–2.55 Å
O ×1; neighbours 2 Sb at 2.03 Å, 2 Ca at 2.44–2.51 Å
O ×1; neighbours 2 Sb at 2.13 Å, 2 Ca at 2.32–2.49 Å
Volume 65.5 Å³ per formula unit, formation energy -11.39 eV per formula unit

Li3CuOF3
Space group P4/mmm (No. 123), 8 atoms in the conventional cell
Cell: a = 2.770 Å, c = 8.862 Å
Li ×2; neighbours 5 F at 1.96–2.01 Å, 1 O at 2.42 Å
Li ×1; neighbours 6 F at 1.96–2.00 Å
Cu ×1; neighbours 4 O at 1.96 Å
O ×1; neighbours 4 Cu at 1.96 Å, 2 Li at 2.42 Å
F ×2; neighbours 5 Li at 1.96–2.00 Å
F ×1; neighbours 6 Li at 1.96–2.01 Å
Volume 68.0 Å³ per formula unit, formation energy -20.51 eV per formula unit